Lowest-energy products of mixtures of solids, 0 K (computed)

2 EuO + SiO2 -> Eu2SiO4
Formation energies (kJ/mol): EuO -596; SiO2 -922; Eu2SiO4 -2293.
ΔE = 1×(-2293) − 2×(-596) − 1×(-922) = -179 ± 11 kJ/mol

Tl2O3 + RuO2: no products of lower energy found

PaBr5 + SmBr3: no products of lower energy found

---

Pm2Se3 + Pd: no products of lower energy found

InBr3 + Tc: no products of lower energy found

V2O5 + 3 SrO = Sr3V2O8
Formation energies (kcal/mol): V2O5 -375.2; SrO -141.8; Sr3V2O8 -921.2.
ΔE = 1×(-921.2) − 1×(-375.2) − 3×(-141.8) ≈ -121 ± 5 kcal/mol

---

CaI2 + ZrI4: no products of lower energy found
YCl3 + BCl3: no products of lower energy found
AsCl5 + HoCl3: no products of lower energy found